Crystal structures (calculated, machine-learned potential, ±1.2 kcal/mol per atom)

ZnLaFeTaO6
Space group Pc (No. 7), 20 atoms in the conventional cell
Cell: a = 5.449 Å, b = 5.923 Å, c = 9.327 Å, β = 124.81 °
La ×2 at 0.2300 0.6807 0.2527; neighbours 9 O at 2.39–3.09 Å
Ta ×2 at 0.4988 0.2135 0.4976; neighbours 6 O at 1.86–2.22 Å
Zn ×2 at 0.7308 0.3591 0.2502; neighbours 4 O at 1.95–2.28 Å
Fe ×2 at 0.0001 0.2312 0.0056; neighbours 6 O at 2.06–2.40 Å
O ×2 at 0.3853 0.7171 0.7538; neighbours 1 Zn at 1.95 Å, 1 Ta at 2.03 Å, 1 Fe at 2.08 Å, 1 La at 2.50 Å
O ×2 at 0.1482 0.5776 0.9422; neighbours 1 Zn at 1.97 Å, 1 Ta at 2.08 Å, 1 Fe at 2.40 Å, 2 La at 2.56–2.74 Å
O ×2 at 0.7319 0.5414 0.5493; neighbours 1 Zn at 1.97 Å, 1 Fe at 2.19 Å, 1 Ta at 2.22 Å, 2 La at 2.61–2.68 Å
O ×2 at 0.6596 0.2613 0.7452; neighbours 1 Ta at 1.97 Å, 1 Fe at 2.06 Å, 1 Zn at 2.28 Å, 2 La at 2.41–3.09 Å
O ×2 at 0.8470 0.0625 0.5501; neighbours 1 Ta at 1.89 Å, 1 Fe at 2.07 Å, 1 La at 2.39 Å
O ×2 at 0.2684 0.0427 0.9535; neighbours 1 Ta at 1.86 Å, 1 Fe at 2.10 Å, 1 La at 2.41 Å
Volume 123.6 Å³ per formula unit, formation energy -619 kcal/mol

Ni3Al
Space group Fm-3m (No. 225), 16 atoms in the conventional cell
Cell: a = 5.635 Å
Al ×4 at 0.0000 0.5000 0.0000; neighbours 14 Ni at 2.44–2.82 Å
Ni ×8 at 0.2500 0.2500 0.2500; neighbours 4 Al at 2.44 Å, 10 Ni at 2.44–2.82 Å
Ni ×4 at 0.5000 0.5000 0.0000; neighbours 8 Ni at 2.44 Å, 6 Al at 2.82 Å
Volume 44.7 Å³ per formula unit, formation energy -35 kcal/mol
Same arrangement of atoms: Rb3Ru, Nb3Cu, Pu3Sc, Cr3Fe


Crystal structures (±0.07 eV/atom)

### PaGa3
Space group P6_3/mmc (No. 194), 8 atoms in the conventional cell
Cell: a = 6.225 Å, c = 4.513 Å
Pa ×2 at 0.6667 0.3333 0.2500; neighbours 12 Ga at 3.01–3.12 Å, 8 Pa at 4.24–4.51 Å
Ga ×6 at 0.2961 0.1480 0.7500; neighbours 6 Ga at 2.76 Å, 4 Pa at 3.01–3.12 Å
Volume 75.7 Å³ per formula unit, formation energy -0.495 eV/atom

### Ca3LaMn2Ir2O12
Space group P1 (No. 1), 20 atoms in the conventional cell
Cell: a = 5.353 Å, b = 5.471 Å, c = 7.631 Å, α = 90.04 °, β = 90.01 °, γ = 90.08 °
Ca ×1 at 0.5139 0.5504 0.2498; neighbours 9 O at 2.29–3.13 Å
Ca ×1 at 0.9886 0.0549 0.2506; neighbours 9 O at 2.30–3.14 Å
Ca ×1 at 0.4868 0.4483 0.7494; neighbours 9 O at 2.30–3.09 Å
La ×1 at 0.0079 0.9560 0.7505; neighbours 12 O at 2.37–3.37 Å
Mn ×1 at 0.0009 0.4988 0.0061; neighbours 6 O at 1.89–1.97 Å
Mn ×1 at 0.4999 0.0002 0.4932; neighbours 6 O at 1.88–1.96 Å
Ir ×1 at 0.9992 0.4999 0.4958; neighbours 6 O at 1.99–2.04 Å
Ir ×1 at 0.5016 0.9990 0.0050; neighbours 6 O at 1.99–2.03 Å
O ×1 at 0.0931 0.4776 0.2440; neighbours 1 Mn at 1.89 Å, 1 Ir at 1.99 Å, 3 Ca at 2.29–3.13 Å
O ×1 at 0.4092 0.9685 0.2562; neighbours 1 Mn at 1.88 Å, 1 Ir at 1.99 Å, 3 Ca at 2.30–3.14 Å
O ×1 at 0.9126 0.5088 0.7555; neighbours 1 Mn at 1.97 Å, 1 Ir at 2.04 Å, 2 Ca at 2.30–3.09 Å, 2 La at 2.50–3.07 Å
O ×1 at 0.5711 0.0246 0.7442; neighbours 1 Mn at 1.96 Å, 1 Ir at 2.03 Å, 1 Ca at 2.36 Å, 2 La at 2.37–3.04 Å
O ×1 at 0.7103 0.3003 0.0477; neighbours 1 Mn at 1.92 Å, 1 Ir at 2.02 Å, 3 Ca at 2.31–2.70 Å, 1 La at 3.35 Å
O ×1 at 0.7954 0.8063 0.4573; neighbours 1 Mn at 1.93 Å, 1 Ir at 2.02 Å, 2 Ca at 2.33–2.59 Å, 1 La at 2.64 Å
O ×1 at 0.3016 0.7113 0.5474; neighbours 1 Mn at 1.95 Å, 1 Ir at 2.03 Å, 2 Ca at 2.33–2.69 Å, 1 La at 2.58 Å
O ×1 at 0.2021 0.2146 0.9607; neighbours 1 Mn at 1.92 Å, 1 Ir at 2.02 Å, 1 La at 2.38 Å, 2 Ca at 2.56–2.64 Å
O ×1 at 0.2914 0.6998 0.9532; neighbours 1 Mn at 1.95 Å, 1 Ir at 2.02 Å, 2 Ca at 2.33–2.69 Å, 1 La at 2.58 Å
O ×1 at 0.2096 0.2014 0.5360; neighbours 1 Mn at 1.93 Å, 1 Ir at 2.01 Å, 1 La at 2.38 Å, 2 Ca at 2.58–2.60 Å
O ×1 at 0.6958 0.2885 0.4510; neighbours 1 Mn at 1.92 Å, 1 Ir at 2.02 Å, 3 Ca at 2.32–2.68 Å, 1 La at 3.37 Å
O ×1 at 0.8090 0.7909 0.0465; neighbours 1 Mn at 1.93 Å, 1 Ir at 2.03 Å, 2 Ca at 2.33–2.58 Å, 1 La at 2.66 Å
Volume 223.5 Å³ per formula unit, formation energy -2.304 eV/atom

### LiNi4P3O12
Space group Pnma (No. 62), 80 atoms in the conventional cell
Cell: a = 6.121 Å, b = 14.008 Å, c = 9.671 Å
Li ×4 at 0.0618 0.7500 0.7432; neighbours 5 O at 1.96–2.22 Å
Ni ×8 at 0.1437 0.4025 0.4549; neighbours 6 O at 1.98–2.22 Å
Ni ×8 at 0.1357 0.3822 0.8535; neighbours 5 O at 1.94–2.19 Å
P ×4 at 0.9910 0.7500 0.4020; neighbours 4 O at 1.53 Å
P ×8 at 0.1323 0.4243 0.1305; neighbours 4 O at 1.51–1.59 Å
O ×8 at 0.0385 0.8777 0.9675; neighbours 1 P at 1.56 Å, 2 Ni at 1.98–2.03 Å
O ×4 at 0.0621 0.2500 0.4439; neighbours 1 P at 1.53 Å, 1 Li at 1.96 Å, 2 Ni at 2.20 Å
O ×8 at 0.1049 0.3428 0.6555; neighbours 1 P at 1.53 Å, 2 Ni at 2.00–2.13 Å
O ×8 at 0.0466 0.9881 0.2036; neighbours 1 P at 1.51 Å, 1 Ni at 1.94 Å
O ×8 at 0.1807 0.9486 0.5220; neighbours 1 P at 1.59 Å, 3 Ni at 2.10–2.20 Å
O ×8 at 0.2090 0.3550 0.2402; neighbours 1 P at 1.51 Å, 2 Li at 2.03–2.22 Å, 1 Ni at 2.22 Å
O ×4 at 0.2391 0.7500 0.3806; neighbours 1 P at 1.53 Å, 2 Ni at 2.02 Å
Volume 207.3 Å³ per formula unit, formation energy -2.051 eV/atom